Crystal structure (calculated, ±0.03 eV/atom)

AlN4Cl4
Space group P1 (No. 1), 18 atoms in the conventional cell
Cell: a = 4.453 Å, b = 9.435 Å, c = 12.221 Å, α = 112.01 °, β = 97.70 °, γ = 90.13 °
Al ×1 at 0.9082 0.3912 0.4281; neighbours 3 Cl at 2.08–2.09 Å, 1 N at 2.16 Å
Al ×1 at 0.3942 0.9894 0.9458; neighbours 2 N at 1.84 Å, 2 Cl at 2.07–2.61 Å
N ×1 at 0.8120 0.4370 0.7647; neighbours 1 N at 1.10 Å
N ×1 at 0.1359 0.4682 0.3137; neighbours 1 N at 1.09 Å, 1 Al at 2.16 Å
N ×1 at 0.6469 0.9176 0.0435; neighbours 1 Cl at 1.64 Å, 1 Al at 1.84 Å
N ×1 at 0.2836 0.1903 0.9972; neighbours 1 Cl at 1.66 Å, 1 Al at 1.85 Å
N ×1 at 0.6854 0.5928 0.1052; neighbours 1 Cl at 1.60 Å
N ×1 at 0.3527 0.8825 0.3559; neighbours 1 Cl at 1.60 Å
N ×1 at 0.8286 0.5628 0.8014; neighbours 1 N at 1.10 Å
N ×1 at 0.2169 0.5109 0.2504; neighbours 1 N at 1.09 Å
Cl ×1 at 0.6506 0.2199 0.2825; neighbours 1 Al at 2.09 Å
Cl ×1 at 0.3009 0.8540 0.7659; neighbours 1 Al at 2.07 Å
Cl ×1 at 0.2336 0.3167 0.5299; neighbours 1 Al at 2.08 Å
Cl ×1 at 0.7358 0.6045 0.5099; neighbours 1 Al at 2.08 Å
Cl ×1 at 0.0144 0.8998 0.0547; neighbours 1 N at 1.64 Å, 1 Al at 2.61 Å
Cl ×1 at 0.9137 0.2151 0.9809; neighbours 1 N at 1.66 Å
Cl ×1 at 0.9981 0.8945 0.3635; neighbours 1 N at 1.60 Å
Cl ×1 at 0.3884 0.5528 0.0068; neighbours 1 N at 1.60 Å
Volume 235.5 Å³ per formula unit, formation energy 0.071 eV/atom

---

Crystal structure (±3 kJ/mol per atom)

### Pr20AlSi19N33Cl2O19
Space group Pm (No. 6), 94 atoms in the conventional cell
Cell: a = 10.492 Å, b = 11.555 Å, c = 11.108 Å, β = 90.15 °
Pr ×2 at 0.0028 0.1640 0.9986
Pr ×1 at 0.8971 0.0000 0.6383
Pr ×1 at 0.8709 0.5000 0.8797
Pr ×2 at 0.8618 0.7661 0.3951
Pr ×2 at 0.6447 0.7550 0.8959
Pr ×1 at 0.6248 0.5000 0.3788
Pr ×1 at 0.6141 0.0000 0.1264
Pr ×2 at 0.4984 0.1710 0.5019
Pr ×1 at 0.3671 0.0000 0.8757
Pr ×1 at 0.3624 0.5000 0.6175
Pr ×2 at 0.3539 0.7714 0.1049
Pr ×2 at 0.1411 0.7612 0.5997
Pr ×1 at 0.1260 0.5000 0.1215
Pr ×1 at 0.1301 0.0000 0.3734
Al ×1 at 0.7785 0.0000 0.8917
Si ×2 at 0.8844 0.7506 0.7422
Si ×2 at 0.8495 0.3643 0.1426
Si ×1 at 0.7099 0.0000 0.3901
Si ×2 at 0.6508 0.3665 0.6416
Si ×2 at 0.6163 0.2466 0.2425
Si ×2 at 0.3865 0.7542 0.7574
Si ×2 at 0.3484 0.3642 0.3543
Si ×1 at 0.2808 0.0000 0.6138
Si ×1 at 0.2160 0.0000 0.1069
Si ×2 at 0.1530 0.3649 0.8569
Si ×2 at 0.1139 0.2436 0.2612
N ×2 at 0.9763 0.7141 0.1923
N ×1 at 0.8989 0.5000 0.1104
N ×2 at 0.8288 0.8710 0.8142
N ×2 at 0.7722 0.3566 0.7440
N ×2 at 0.7301 0.3518 0.2476
N ×2 at 0.6682 0.8778 0.3154
N ×1 at 0.5969 0.5000 0.6049
N ×2 at 0.5275 0.7170 0.6940
N ×2 at 0.4761 0.7156 0.3047
N ×1 at 0.3988 0.5000 0.3855
N ×1 at 0.3822 0.0000 0.0954
N ×2 at 0.3365 0.8769 0.6823
N ×2 at 0.2743 0.3518 0.7543
N ×2 at 0.2299 0.3499 0.2500
N ×2 at 0.1682 0.8771 0.1821
N ×1 at 0.1508 0.0000 0.9642
N ×1 at 0.1196 0.0000 0.5960
N ×1 at 0.1044 0.5000 0.8942
N ×2 at 0.0789 0.8013 0.4021
N ×2 at 0.0251 0.7126 0.8052
Cl ×1 at 0.5774 0.5000 0.9501
Cl ×1 at 0.0786 0.5000 0.5486
O ×2 at 0.9143 0.7948 0.6032
O ×1 at 0.8653 0.0000 0.4179
O ×1 at 0.8460 0.0000 0.0382
O ×2 at 0.8184 0.3110 0.0075
O ×2 at 0.6821 0.6882 0.5065
O ×1 at 0.6419 0.0000 0.5239
O ×1 at 0.6111 0.0000 0.9156
O ×2 at 0.5844 0.7951 0.1031
O ×2 at 0.4197 0.7965 0.8967
O ×1 at 0.3493 0.0000 0.4763
O ×2 at 0.3236 0.6890 0.4911
O ×2 at 0.1856 0.3101 0.9916
Volume 1346.5 Å³ per formula unit, formation energy -20371 kJ/mol